## Relaxed crystal structures (calculated, ±0.04 eV per atom)

### Sr2Ti2Sb2OF2
Space group I4/mmm (No. 139), 18 atoms in the conventional cell
Cell: a = 4.089 Å, c = 20.857 Å
Sr ×4 at 0.5000 0.5000 0.8163; neighbours 4 F at 2.47 Å, 4 Sb at 3.42 Å
Ti ×4 at 0.5000 0.0000 0.5000; neighbours 2 O at 2.04 Å, 4 Sb at 2.86 Å, 4 Ti at 2.89 Å
Sb ×4 at 0.0000 0.0000 0.9039; neighbours 4 Ti at 2.86 Å, 4 Sr at 3.42 Å
O ×2 at 0.0000 0.0000 0.5000; neighbours 4 Ti at 2.04 Å
F ×4 at 0.0000 0.5000 0.7500; neighbours 4 Sr at 2.47 Å
Volume 174.4 Å³ per formula unit, formation energy -22.06 eV per formula unit
Same arrangement of atoms: Sr2Ti2As2OF2

### TcSbO2F8
Space group P2_1/c (No. 14), 48 atoms in the conventional cell
Cell: a = 7.176 Å, b = 10.381 Å, c = 11.442 Å, β = 126.23 °
Tc ×4 at 0.4882 0.6730 0.3455; neighbours 2 O at 1.65 Å, 4 F at 1.81–2.23 Å
Sb ×4 at 0.9050 0.0230 0.6815; neighbours 6 F at 1.85–1.94 Å
O ×4 at 0.5531 0.5297 0.3170; neighbours 1 Tc at 1.65 Å
O ×4 at 0.2604 0.2528 0.5571; neighbours 1 Tc at 1.65 Å
F ×4 at 0.7799 0.0165 0.4860; neighbours 1 Sb at 1.85 Å
F ×4 at 0.4547 0.6328 0.4871; neighbours 1 Tc at 1.82 Å
F ×4 at 0.6402 0.2498 0.3288; neighbours 1 Tc at 1.81 Å
F ×4 at 0.9695 0.9717 0.1224; neighbours 1 Sb at 1.86 Å
F ×4 at 0.6850 0.3460 0.1440; neighbours 1 Sb at 1.93 Å, 1 Tc at 2.23 Å
F ×4 at 0.1218 0.8886 0.7197; neighbours 1 Sb at 1.94 Å, 1 Tc at 2.22 Å
F ×4 at 0.6997 0.6039 0.1531; neighbours 1 Sb at 1.86 Å
F ×4 at 0.1149 0.3525 0.2119; neighbours 1 Sb at 1.85 Å
Volume 171.9 Å³ per formula unit, formation energy -24.64 eV per formula unit

### USb3O2F17
Space group P2_1/c (No. 14), 92 atoms in the conventional cell
Cell: a = 10.752 Å, b = 12.373 Å, c = 12.694 Å, β = 119.98 °
U ×4 at 0.4280 0.0973 0.1702; neighbours 2 O at 1.74 Å, 5 F at 2.33–2.43 Å
Sb ×4 at 0.2579 0.7020 0.5887; neighbours 6 F at 1.84–1.98 Å
Sb ×4 at 0.8636 0.8458 0.2078; neighbours 6 F at 1.83–2.09 Å
Sb ×4 at 0.3021 0.0905 0.5059; neighbours 6 F at 1.83–1.97 Å
O ×4 at 0.4397 0.6005 0.3708; neighbours 1 U at 1.74 Å
O ×4 at 0.7057 0.9072 0.7903; neighbours 1 U at 1.74 Å
F ×4 at 0.8496 0.5878 0.9663; neighbours 1 Sb at 1.83 Å
F ×4 at 0.2439 0.3925 0.4604; neighbours 1 Sb at 1.94 Å, 1 U at 2.40 Å
F ×4 at 0.7625 0.4729 0.0956; neighbours 1 Sb at 1.83 Å
F ×4 at 0.4182 0.0101 0.6512; neighbours 1 Sb at 1.91 Å, 1 U at 2.43 Å
F ×4 at 0.9474 0.7294 0.8520; neighbours 1 Sb at 1.84 Å
F ×4 at 0.7495 0.2665 0.5562; neighbours 1 Sb at 1.84 Å
F ×4 at 0.5638 0.2125 0.3346; neighbours 1 Sb at 1.97 Å, 1 U at 2.34 Å
F ×4 at 0.1927 0.3079 0.8707; neighbours 2 Sb at 1.97–2.09 Å
F ×4 at 0.3650 0.2188 0.6044; neighbours 1 Sb at 1.92 Å, 1 U at 2.40 Å
F ×4 at 0.8371 0.1744 0.4090; neighbours 1 Sb at 1.85 Å
F ×4 at 0.3126 0.6639 0.7475; neighbours 1 Sb at 1.86 Å
F ×4 at 0.6148 0.4189 0.3977; neighbours 1 Sb at 1.98 Å, 1 U at 2.33 Å
F ×4 at 0.8926 0.1049 0.9792; neighbours 1 Sb at 1.85 Å
F ×4 at 0.9840 0.1732 0.8172; neighbours 1 Sb at 1.83 Å
F ×4 at 0.3149 0.1602 0.8035; neighbours 1 Sb at 1.85 Å
F ×4 at 0.0959 0.4854 0.2363; neighbours 1 Sb at 1.84 Å
F ×4 at 0.4557 0.3879 0.9818; neighbours 1 Sb at 1.84 Å
Volume 365.7 Å³ per formula unit, formation energy -59.69 eV per formula unit

### USb2OF14
Space group P2_1/c (No. 14), 72 atoms in the conventional cell
Cell: a = 7.833 Å, b = 14.550 Å, c = 9.757 Å, β = 100.29 °
U ×4 at 0.7190 0.8522 0.2090; neighbours 1 O at 1.75 Å, 7 F at 1.92–2.94 Å
Sb ×4 at 0.3311 0.0492 0.2007; neighbours 6 F at 1.84–1.97 Å
Sb ×4 at 0.1255 0.7297 0.0372; neighbours 6 F at 1.84–1.99 Å
O ×4 at 0.5912 0.7681 0.1114; neighbours 1 U at 1.75 Å
F ×4 at 0.4623 0.9384 0.1749; neighbours 1 Sb at 1.95 Å, 1 U at 2.34 Å
F ×4 at 0.6978 0.9389 0.0031; neighbours 1 Sb at 1.97 Å, 1 U at 2.35 Å
F ×4 at 0.3633 0.0311 0.3900; neighbours 1 Sb at 1.84 Å
F ×4 at 0.2967 0.6578 0.9850; neighbours 1 Sb at 1.84 Å
F ×4 at 0.9693 0.8040 0.3645; neighbours 1 Sb at 1.96 Å, 1 U at 2.36 Å
F ×4 at 0.5394 0.1097 0.2047; neighbours 1 Sb at 1.85 Å
F ×4 at 0.9276 0.8013 0.0836; neighbours 1 Sb at 1.99 Å, 1 U at 2.33 Å
F ×4 at 0.1755 0.8341 0.9444; neighbours 1 Sb at 1.85 Å
F ×4 at 0.1310 0.9797 0.1651; neighbours 1 Sb at 1.85 Å
F ×4 at 0.2538 0.7701 0.2041; neighbours 1 Sb at 1.85 Å
F ×4 at 0.2129 0.1607 0.2008; neighbours 1 Sb at 1.87 Å, 1 U at 2.94 Å
F ×4 at 0.6273 0.8259 0.3827; neighbours 1 U at 1.99 Å
F ×4 at 0.0254 0.6322 0.1156; neighbours 1 Sb at 1.85 Å
F ×4 at 0.8270 0.9629 0.2894; neighbours 1 U at 1.92 Å
Volume 273.5 Å³ per formula unit, formation energy -48.44 eV per formula unit

### XeSbO2F7
Space group P1 (No. 1), 44 atoms in the conventional cell
Cell: a = 8.823 Å, b = 8.832 Å, c = 8.837 Å, α = 92.98 °, β = 92.97 °, γ = 92.88 °
Sb ×1 at 0.1697 0.1703 0.1695; neighbours 6 F at 1.86–1.91 Å
Sb ×1 at 0.5491 0.2225 0.7689; neighbours 6 F at 1.85–1.93 Å
Sb ×1 at 0.7680 0.5502 0.2260; neighbours 6 F at 1.86–1.93 Å
Sb ×1 at 0.2260 0.7690 0.5493; neighbours 6 F at 1.85–1.93 Å
Xe ×1 at 0.6441 0.0645 0.3089; neighbours 2 O at 1.73 Å, 1 F at 1.87 Å
Xe ×1 at 0.3093 0.6446 0.0645; neighbours 2 O at 1.73 Å, 2 F at 1.87–2.45 Å
Xe ×1 at 0.0641 0.3111 0.6428; neighbours 2 O at 1.73 Å, 2 F at 1.87–2.45 Å
Xe ×1 at 0.7039 0.6914 0.7124; neighbours 2 O at 1.73 Å, 2 F at 1.88–2.45 Å
O ×1 at 0.5572 0.8913 0.3462; neighbours 1 Xe at 1.73 Å
O ×1 at 0.3464 0.5571 0.8914; neighbours 1 Xe at 1.73 Å
O ×1 at 0.8898 0.3468 0.5564; neighbours 1 Xe at 1.73 Å
O ×1 at 0.8319 0.0536 0.3723; neighbours 1 Xe at 1.73 Å
O ×1 at 0.3716 0.8323 0.0534; neighbours 1 Xe at 1.73 Å
O ×1 at 0.0529 0.3730 0.8306; neighbours 1 Xe at 1.73 Å
O ×1 at 0.6423 0.7512 0.8872; neighbours 1 Xe at 1.73 Å
O ×1 at 0.8904 0.6457 0.7475; neighbours 1 Xe at 1.73 Å
F ×1 at 0.6038 0.4294 0.7268; neighbours 1 Sb at 1.93 Å, 1 Xe at 2.45 Å
F ×1 at 0.7243 0.6029 0.4304; neighbours 1 Sb at 1.90 Å
F ×1 at 0.4306 0.7237 0.6009; neighbours 1 Sb at 1.91 Å
F ×1 at 0.5154 0.2843 0.9674; neighbours 1 Sb at 1.85 Å
F ×1 at 0.9672 0.5148 0.2857; neighbours 1 Sb at 1.86 Å
F ×1 at 0.2874 0.9678 0.5150; neighbours 1 Sb at 1.86 Å
F ×1 at 0.1435 0.2309 0.3763; neighbours 1 Sb at 1.91 Å
F ×1 at 0.3769 0.1441 0.2300; neighbours 1 Sb at 1.91 Å
F ×1 at 0.2302 0.3771 0.1435; neighbours 1 Sb at 1.91 Å
F ×1 at 0.7529 0.1914 0.8111; neighbours 1 Sb at 1.85 Å
F ×1 at 0.8113 0.7534 0.1943; neighbours 1 Sb at 1.86 Å
F ×1 at 0.1948 0.8116 0.7527; neighbours 1 Sb at 1.86 Å
F ×1 at 0.1205 0.9699 0.2091; neighbours 1 Sb at 1.86 Å
F ×1 at 0.2097 0.1212 0.9690; neighbours 1 Sb at 1.86 Å
F ×1 at 0.9689 0.2100 0.1201; neighbours 1 Sb at 1.86 Å
F ×1 at 0.4907 0.0210 0.7907; neighbours 1 Sb at 1.85 Å
F ×1 at 0.7903 0.4921 0.0238; neighbours 1 Sb at 1.86 Å
F ×1 at 0.0242 0.7937 0.4916; neighbours 1 Sb at 1.85 Å
F ×1 at 0.3497 0.2675 0.7039; neighbours 1 Sb at 1.89 Å
F ×1 at 0.7028 0.3493 0.2665; neighbours 1 Sb at 1.89 Å
F ×1 at 0.2659 0.7039 0.3483; neighbours 1 Sb at 1.89 Å
F ×1 at 0.5803 0.1780 0.5578; neighbours 1 Sb at 1.92 Å
F ×1 at 0.5564 0.5809 0.1775; neighbours 1 Sb at 1.93 Å, 1 Xe at 2.45 Å
F ×1 at 0.1767 0.5575 0.5794; neighbours 1 Sb at 1.93 Å, 1 Xe at 2.45 Å
F ×1 at 0.7451 0.8847 0.6405; neighbours 1 Xe at 1.88 Å
F ×1 at 0.6654 0.0271 0.1009; neighbours 1 Xe at 1.87 Å
F ×1 at 0.1009 0.6654 0.0269; neighbours 1 Xe at 1.87 Å
F ×1 at 0.0282 0.1027 0.6635; neighbours 1 Xe at 1.87 Å
Volume 171.5 Å³ per formula unit, formation energy -13.09 eV per formula unit

### XeSbO2F7
Space group P2_1/c (No. 14), 44 atoms in the conventional cell
Cell: a = 10.100 Å, b = 5.656 Å, c = 12.062 Å, β = 93.05 °
Sb ×4 at 0.8307 0.7913 0.3734; neighbours 6 F at 1.86–1.91 Å
Xe ×4 at 0.6967 0.3114 0.1313; neighbours 2 O at 1.73 Å, 1 F at 1.87 Å
O ×4 at 0.3734 0.0886 0.3903; neighbours 1 Xe at 1.73 Å
O ×4 at 0.3955 0.8819 0.9529; neighbours 1 Xe at 1.73 Å
F ×4 at 0.9859 0.3326 0.1227; neighbours 1 Sb at 1.87 Å
F ×4 at 0.8472 0.8788 0.0055; neighbours 1 Sb at 1.86 Å
F ×4 at 0.1559 0.4875 0.7122; neighbours 1 Sb at 1.89 Å
F ×4 at 0.1896 0.9215 0.5466; neighbours 1 Sb at 1.91 Å
F ×4 at 0.6125 0.2491 0.2630; neighbours 1 Xe at 1.87 Å
F ×4 at 0.3529 0.2590 0.1367; neighbours 1 Sb at 1.86 Å
F ×4 at 0.1787 0.0321 0.7605; neighbours 1 Sb at 1.90 Å
Volume 172.0 Å³ per formula unit, formation energy -13.12 eV per formula unit